# Relaxed crystal structures (computed, ±5 kJ/mol per atom)

Na4Fe2C4AsO16
Space group Fdd2 (No. 43), 216 atoms in the conventional cell
Cell: a = 13.625 Å, b = 14.114 Å, c = 13.861 Å
Na ×8 at 0.5000 0.5000 0.5311; neighbours 6 O at 2.34–2.49 Å
Na ×16 at 0.2862 0.4993 0.7541; neighbours 6 O at 2.27–2.55 Å
Na ×8 at 0.5000 0.5000 0.9688; neighbours 6 O at 2.29–2.45 Å
Fe ×16 at 0.6256 0.6254 0.3757; neighbours 6 O at 1.99–2.01 Å
As ×8 at 0.2500 0.7500 0.4851; neighbours 4 O at 1.65–1.72 Å
C ×16 at 0.3398 0.3360 0.5884; neighbours 3 O at 1.28 Å
C ×16 at 0.3409 0.6637 0.9137; neighbours 3 O at 1.27–1.29 Å
O ×16 at 0.3568 0.3916 0.5177; neighbours 1 C at 1.28 Å, 1 Fe at 2.00 Å, 1 Na at 2.49 Å
O ×16 at 0.6959 0.3135 0.5763; neighbours 1 As at 1.72 Å, 2 Na at 2.29–2.55 Å
O ×16 at 0.3948 0.2640 0.6034; neighbours 1 C at 1.28 Å, 1 Fe at 2.01 Å, 1 Na at 2.37 Å
O ×16 at 0.5189 0.3964 0.3975; neighbours 1 C at 1.29 Å, 1 Fe at 2.01 Å, 2 Na at 2.37–2.54 Å
O ×16 at 0.8340 0.3029 0.4179; neighbours 1 As at 1.65 Å, 2 Na at 2.27–2.34 Å
O ×16 at 0.0203 0.6045 0.6043; neighbours 1 C at 1.29 Å, 1 Fe at 2.01 Å, 2 Na at 2.40–2.50 Å
O ×16 at 0.8941 0.7369 0.4010; neighbours 1 C at 1.27 Å, 1 Fe at 1.99 Å, 1 Na at 2.41 Å
O ×16 at 0.8588 0.6068 0.4835; neighbours 1 C at 1.28 Å, 1 Fe at 2.00 Å, 1 Na at 2.45 Å
Volume 333.2 Å³ per formula unit, formation energy -4188 kJ/mol

---

Nb2C3N6
Space group C2/c (No. 15), 44 atoms in the conventional cell
Cell: a = 9.573 Å, b = 5.279 Å, c = 10.691 Å, β = 108.94 °
Nb ×8 at 0.4351 0.7799 0.5011; neighbours 6 N at 2.12–2.28 Å, 1 Nb at 2.64 Å
C ×8 at 0.3323 0.0828 0.2306; neighbours 2 N at 1.22 Å
C ×4 at 0.0000 0.0766 0.2500; neighbours 2 N at 1.23 Å
N ×8 at 0.3790 0.0611 0.3514; neighbours 1 C at 1.23 Å, 2 Nb at 2.12 Å
N ×8 at 0.0146 0.0719 0.3682; neighbours 1 C at 1.23 Å, 2 Nb at 2.12–2.28 Å
N ×8 at 0.2124 0.6115 0.3892; neighbours 1 C at 1.22 Å, 2 Nb at 2.18–2.26 Å
Volume 127.8 Å³ per formula unit, formation energy -81 kJ/mol


# Relaxed crystal structures (±0.07 eV/atom)

SrCaC2O6
Space group Pmc2_1 (No. 26), 20 atoms in the conventional cell
Cell: a = 5.221 Å, b = 6.366 Å, c = 7.309 Å
Sr ×2; neighbours 10 O at 2.55–2.76 Å
Ca ×2; neighbours 7 O at 2.36–2.47 Å
C ×2; neighbours 3 O at 1.28 Å
C ×2; neighbours 3 O at 1.26–1.29 Å
O ×4; neighbours 1 C at 1.29 Å, 2 Ca at 2.36–2.39 Å, 1 Sr at 2.68 Å
O ×4; neighbours 1 C at 1.29 Å, 1 Ca at 2.47 Å, 2 Sr at 2.64 Å
O ×2; neighbours 1 C at 1.26 Å, 2 Sr at 2.55–2.58 Å
O ×2; neighbours 1 C at 1.28 Å, 1 Ca at 2.42 Å, 2 Sr at 2.76 Å
Volume 121.5 Å³ per formula unit, formation energy -2.543 eV/atom

---

ThMn3Al2
Space group Cmmm (No. 65), 12 atoms in the conventional cell
Cell: a = 5.430 Å, b = 9.036 Å, c = 4.250 Å
Th ×2; neighbours 10 Mn at 3.07–3.45 Å, 8 Al at 3.39 Å, 2 Th at 4.25 Å
Mn ×4; neighbours 5 Mn at 2.57–3.17 Å, 4 Al at 2.65 Å, 3 Th at 3.07 Å
Mn ×2; neighbours 4 Mn at 2.57 Å, 4 Al at 2.64 Å, 4 Th at 3.45 Å
Al ×4; neighbours 6 Mn at 2.64–2.65 Å, 2 Al at 2.72 Å, 4 Th at 3.39 Å
Volume 104.3 Å³ per formula unit, formation energy -0.252 eV/atom

---

Mn2Ti3WP6O24
Space group P1 (No. 1), 36 atoms in the conventional cell
Cell: a = 8.553 Å, b = 8.560 Å, c = 8.571 Å, α = 60.40 °, β = 60.55 °, γ = 60.51 °
Ti ×1; neighbours 6 O at 1.87–2.03 Å
Ti ×1; neighbours 6 O at 1.96–2.06 Å, 1 Mn at 2.89 Å
Ti ×1; neighbours 6 O at 1.95–2.07 Å
Mn ×1; neighbours 6 O at 2.18–2.28 Å, 1 Ti at 2.89 Å
Mn ×1; neighbours 6 O at 2.22–2.25 Å
P ×1; neighbours 4 O at 1.50–1.55 Å
P ×1; neighbours 4 O at 1.50–1.55 Å
P ×1; neighbours 4 O at 1.50–1.55 Å
P ×1; neighbours 4 O at 1.50–1.55 Å
P ×1; neighbours 4 O at 1.50–1.55 Å
P ×1; neighbours 4 O at 1.50–1.56 Å
W ×1; neighbours 6 O at 1.97–2.08 Å
O ×1; neighbours 1 P at 1.50 Å, 1 Ti at 1.95 Å
O ×1; neighbours 1 P at 1.50 Å, 1 Ti at 1.95 Å
O ×1; neighbours 1 P at 1.50 Å, 1 Ti at 1.95 Å
O ×1; neighbours 1 P at 1.54 Å, 1 Ti at 2.05 Å, 1 Mn at 2.18 Å
O ×1; neighbours 1 P at 1.53 Å, 1 W at 2.00 Å
O ×1; neighbours 1 P at 1.55 Å, 1 Ti at 2.02 Å, 1 Mn at 2.24 Å
O ×1; neighbours 1 P at 1.53 Å, 1 Ti at 2.06 Å, 1 Mn at 2.19 Å
O ×1; neighbours 1 P at 1.55 Å, 1 Ti at 2.03 Å, 1 Mn at 2.24 Å
O ×1; neighbours 1 P at 1.50 Å, 1 Ti at 1.96 Å
O ×1; neighbours 1 P at 1.55 Å, 1 Ti at 2.02 Å, 1 Mn at 2.25 Å
O ×1; neighbours 1 P at 1.55 Å, 1 W at 2.06 Å, 1 Mn at 2.27 Å
O ×1; neighbours 1 P at 1.50 Å, 1 Ti at 1.96 Å
O ×1; neighbours 1 P at 1.53 Å, 1 W at 1.97 Å
O ×1; neighbours 1 P at 1.53 Å, 1 Ti at 2.06 Å, 1 Mn at 2.19 Å
O ×1; neighbours 1 P at 1.53 Å, 1 Ti at 2.07 Å, 1 Mn at 2.23 Å
O ×1; neighbours 1 P at 1.53 Å, 1 W at 1.98 Å
O ×1; neighbours 1 P at 1.53 Å, 1 Ti at 2.07 Å, 1 Mn at 2.22 Å
O ×1; neighbours 1 P at 1.55 Å, 1 W at 2.08 Å, 1 Mn at 2.24 Å
O ×1; neighbours 1 P at 1.53 Å, 1 Ti at 2.07 Å, 1 Mn at 2.23 Å
O ×1; neighbours 1 P at 1.50 Å, 1 Ti at 1.96 Å
O ×1; neighbours 1 P at 1.56 Å, 1 W at 2.05 Å, 1 Mn at 2.28 Å
O ×1; neighbours 1 P at 1.54 Å, 1 Ti at 1.87 Å
O ×1; neighbours 1 P at 1.54 Å, 1 Ti at 1.87 Å
O ×1; neighbours 1 P at 1.54 Å, 1 Ti at 1.87 Å
Volume 448.6 Å³ per formula unit, formation energy -2.628 eV/atom

---

SrPrDyFeO6
Space group F-43m (No. 216), 40 atoms in the conventional cell
Cell: a = 7.986 Å
Sr ×4; neighbours 12 O at 2.83 Å
Pr ×4; neighbours 12 O at 2.83 Å
Dy ×4; neighbours 6 O at 2.14 Å
Fe ×4; neighbours 6 O at 1.85 Å
O ×24; neighbours 1 Fe at 1.85 Å, 1 Dy at 2.14 Å, 2 Sr at 2.83 Å, 2 Pr at 2.83 Å
Volume 127.3 Å³ per formula unit, formation energy -2.850 eV/atom
Same arrangement of atoms: BaCaSmFeO6, KEuBiNbO6, CaEuInSbO6, KLaDyBiO6